Solid-state reactions, energies at 0 K (calculated)

2 RbI + CdBr2 -> 2 RbBr + CdI2   -0.11 ± 0.05 eV
3 CdS + Ga2Te3 -> 3 CdTe + Ga2S3   -0.68 ± 0.3 eV
3 ZnCl2 + La2S3 -> 3 ZnS + 2 LaCl3   -3.06 ± 0.3 eV

---

6 RbI + Lu2O3 -> 3 Rb2O + 2 LuI3   18.98 ± 0.3 eV
3 SrS + 2 LaBr3 -> 3 SrBr2 + La2S3   -1.27 ± 0.3 eV
Y2Se3 + Nd2O3 -> Y2O3 + Nd2Se3   -1.26 ± 0.3 eV
3 Na2S + 2 K3N -> 2 Na3N + 3 K2S   -1.95 ± 0.6 eV
Na3N + NdBr3 -> 3 NaBr + NdN   -6.29 ± 0.3 eV
2 ZnS + ZrBr4 -> 2 ZnBr2 + ZrS2   -0.46 ± 0.2 eV